Crystal structure (calculated, ±3 kJ/mol per atom)

### NiPr2O4
Space group P4_2/ncm (No. 138), 28 atoms in the conventional cell, origin choice 2
Cell: a = 5.481 Å, c = 12.090 Å
Pr ×8 at 0.4873 0.4873 0.8633; neighbours 9 O at 2.28–3.12 Å
Ni ×4 at 0.5000 0.5000 0.5000; neighbours 6 O at 1.94–2.20 Å
O ×4 at 0.7500 0.7500 0.4737; neighbours 2 Ni at 1.96 Å, 4 Pr at 2.43–2.70 Å
O ×4 at 0.2500 0.7500 0.5000; neighbours 2 Ni at 1.94 Å, 4 Pr at 2.55 Å
O ×8 at 0.5471 0.5471 0.6791; neighbours 1 Ni at 2.20 Å, 5 Pr at 2.28–3.12 Å
Volume 90.8 Å³ per formula unit, formation energy -2019 kJ/mol

Crystal structures (±0.7 kcal/mol per atom)

Sr3NiPtO6
Space group R-3c (No. 167), 66 atoms in the conventional cell
Cell: a = 9.537 Å, c = 11.125 Å
Sr ×18 at 0.6667 0.6989 0.5833; neighbours 8 O at 2.46–2.72 Å
Ni ×6 at 0.0000 0.0000 0.2500; neighbours 6 O at 2.17 Å
Pt ×6 at 0.3333 0.6667 0.6667; neighbours 6 O at 2.02 Å
O ×36 at 0.1747 0.1495 0.6147; neighbours 1 Pt at 2.02 Å, 1 Ni at 2.17 Å, 4 Sr at 2.46–2.72 Å
Volume 146.1 Å³ per formula unit, formation energy -559 kcal/mol

---

Rb2Ni2O3
Space group Pnma (No. 62), 28 atoms in the conventional cell
Cell: a = 11.583 Å, b = 6.018 Å, c = 7.810 Å
Rb ×4 at 0.0619 0.7500 0.3707; neighbours 5 O at 2.86 Å
Rb ×4 at 0.1260 0.2500 0.0035; neighbours 7 O at 2.88–3.24 Å
Ni ×4 at 0.1463 0.7500 0.7834; neighbours 3 O at 1.82–1.84 Å
Ni ×4 at 0.2268 0.2500 0.5890; neighbours 3 O at 1.82–1.84 Å
O ×4 at 0.1222 0.7500 0.0159; neighbours 2 Ni at 1.84 Å, 4 Rb at 2.86–3.01 Å
O ×8 at 0.1487 0.4989 0.6545; neighbours 2 Ni at 1.82 Å, 4 Rb at 2.86–3.24 Å
Volume 136.1 Å³ per formula unit, formation energy -194 kcal/mol

---

Rb3NiO2
Space group P4_12_12 (No. 92), 24 atoms in the conventional cell
Cell: a = 6.249 Å, c = 14.303 Å
Rb ×4 at 0.9366 0.0634 0.7500; neighbours 4 O at 2.71–3.56 Å
Rb ×8 at 0.4718 0.0286 0.6246; neighbours 4 O at 2.84–2.94 Å
Ni ×4 at 0.5055 0.4945 0.2500; neighbours 2 O at 1.77 Å
O ×8 at 0.6915 0.7067 0.7341; neighbours 1 Ni at 1.77 Å, 6 Rb at 2.71–3.56 Å
Volume 139.6 Å³ per formula unit, formation energy -161 kcal/mol

---

RbNiO3
Space group Pm-3m (No. 221), 5 atoms in the conventional cell
Cell: a = 3.938 Å
Rb ×1 at 0.5000 0.5000 0.5000; neighbours 12 O at 2.78 Å
Ni ×1 at 0.0000 0.0000 0.0000; neighbours 6 O at 1.97 Å
O ×3 at 0.0000 0.0000 0.5000; neighbours 2 Ni at 1.97 Å, 4 Rb at 2.78 Å
Volume 61.1 Å³ per formula unit, formation energy -63 kcal/mol

---

Rb2Ni2S3O12
Space group P2_13 (No. 198), 76 atoms in the conventional cell
Cell: a = 9.874 Å
Rb ×4 at 0.5475 0.5475 0.5475; neighbours 15 O at 2.87–3.70 Å
Rb ×4 at 0.3151 0.3151 0.3151; neighbours 15 O at 2.90–3.32 Å
Ni ×4 at 0.8360 0.8360 0.8360; neighbours 6 O at 2.04–2.07 Å
Ni ×4 at 0.0954 0.0954 0.0954; neighbours 6 O at 2.03–2.10 Å
S ×12 at 0.5210 0.7146 0.8767; neighbours 4 O at 1.46–1.48 Å
O ×12 at 0.5016 0.5728 0.8332; neighbours 1 S at 1.48 Å, 1 Ni at 2.03 Å, 2 Rb at 2.87–3.32 Å
O ×12 at 0.7589 0.9968 0.9456; neighbours 1 S at 1.48 Å, 1 Ni at 2.07 Å, 3 Rb at 3.06–3.22 Å
O ×12 at 0.5357 0.3035 0.7278; neighbours 1 S at 1.47 Å, 1 Ni at 2.10 Å, 3 Rb at 3.00–3.46 Å
O ×12 at 0.6642 0.7425 0.9016; neighbours 1 S at 1.46 Å, 1 Ni at 2.04 Å, 2 Rb at 2.90–3.70 Å
Volume 240.7 Å³ per formula unit, formation energy -778 kcal/mol

---

Rb5NiSi2O8
Space group C2/c (No. 15), 64 atoms in the conventional cell
Cell: a = 8.254 Å, b = 10.469 Å, c = 13.626 Å, β = 95.85 °
Rb ×8 at 0.2279 0.1596 0.1590; neighbours 7 O at 2.69–3.49 Å
Rb ×8 at 0.4071 0.3446 0.4018; neighbours 7 O at 2.87–3.43 Å
Rb ×4 at 0.5000 0.8662 0.2500; neighbours 6 O at 2.71–2.91 Å
Si ×8 at 0.2424 0.0341 0.3809; neighbours 4 O at 1.59–1.72 Å
Ni ×4 at 0.5000 0.0000 0.0000; neighbours 4 O at 1.79–1.87 Å
O ×8 at 0.1994 0.9285 0.2982; neighbours 1 Si at 1.59 Å, 5 Rb at 2.71–3.10 Å
O ×8 at 0.2759 0.9700 0.4938; neighbours 1 Si at 1.68 Å, 1 Ni at 1.87 Å, 3 Rb at 2.69–3.43 Å
O ×8 at 0.4452 0.0737 0.3825; neighbours 1 Si at 1.72 Å, 1 Ni at 1.79 Å, 4 Rb at 2.87–3.49 Å
O ×8 at 0.3674 0.6597 0.1228; neighbours 1 Si at 1.59 Å, 5 Rb at 2.91–3.15 Å
Volume 292.8 Å³ per formula unit, formation energy -827 kcal/mol

---

NiRe2O6
Space group P4_2/mnm (No. 136), 18 atoms in the conventional cell
Cell: a = 4.673 Å, c = 8.433 Å
Re ×4 at 0.5000 0.5000 0.3459; neighbours 6 O at 1.92–2.01 Å, 1 Re at 2.60 Å
Ni ×2 at 0.5000 0.5000 0.0000; neighbours 6 O at 1.87–2.02 Å
O ×4 at 0.2173 0.7827 0.0000; neighbours 1 Ni at 1.87 Å, 2 Re at 1.94 Å
O ×8 at 0.2102 0.7898 0.3259; neighbours 2 Re at 1.92–2.01 Å, 1 Ni at 2.02 Å
Volume 92.1 Å³ per formula unit, formation energy -306 kcal/mol

---

Sr3NiRhO6
Space group C2/c (No. 15), 44 atoms in the conventional cell
Cell: a = 9.105 Å, b = 9.537 Å, c = 6.659 Å, β = 93.18 °
Sr ×8 at 0.8160 0.9330 0.1152; neighbours 8 O at 2.47–2.72 Å
Sr ×4 at 0.5000 0.8831 0.7500; neighbours 8 O at 2.48–2.71 Å
Ni ×4 at 0.0000 0.7494 0.7500; neighbours 6 O at 2.13–2.20 Å
Rh ×4 at 0.7500 0.2500 0.0000; neighbours 6 O at 1.98–2.01 Å
O ×8 at 0.0637 0.8507 0.0392; neighbours 1 Rh at 1.98 Å, 1 Ni at 2.20 Å, 4 Sr at 2.47–2.71 Å
O ×8 at 0.7213 0.3118 0.7115; neighbours 1 Rh at 2.01 Å, 1 Ni at 2.13 Å, 4 Sr at 2.47–2.72 Å
O ×8 at 0.6230 0.0888 0.9117; neighbours 1 Rh at 1.99 Å, 1 Ni at 2.15 Å, 4 Sr at 2.48–2.72 Å
Volume 144.3 Å³ per formula unit, formation energy -560 kcal/mol